Crystal structure (calculated, ±0.05 eV per atom)

### Ca3Rh4Sn13
Space group Pm-3n (No. 223), 40 atoms in the conventional cell
Cell: a = 9.658 Å
Ca ×6; neighbours 12 Sn at 3.39 Å, 4 Rh at 3.41 Å
Sn ×2; neighbours 12 Sn at 3.29 Å
Sn ×24; neighbours 2 Rh at 2.64 Å, 4 Sn at 2.96–3.29 Å, 3 Ca at 3.39 Å
Rh ×8; neighbours 6 Sn at 2.64 Å, 3 Ca at 3.41 Å
Volume 450.4 Å³ per formula unit, formation energy -10.93 eV per formula unit
Same arrangement of atoms: Sr3Ir4Sn13, Sr3Rh4Pb13, Sr3Rh4Sn13, Ca3Ir4Sn13